Relaxed crystal structures (calculated, ±0.05 eV per atom)

### LiIrB
Space group Fddd (No. 70), 48 atoms in the conventional cell, origin choice 2
Cell: a = 6.159 Å, b = 9.090 Å, c = 10.413 Å
Li ×16 at 0.0000 0.2500 0.7500
B ×16 at 0.1250 0.3028 0.1250
Ir ×16 at 0.1250 0.6250 0.7579
Volume 36.4 Å³ per formula unit, formation energy −1.23 eV per formula unit

### LuIr3B2
Space group P6/mmm (No. 191), 6 atoms in the conventional cell
Cell: a = 5.392 Å, c = 3.104 Å
Lu ×1 at 0.0000 0.0000 0.5000
B ×2 at 0.6667 0.3333 0.5000
Ir ×3 at 0.0000 0.5000 0.0000
Volume 78.1 Å³ per formula unit, formation energy −3.83 eV per formula unit